## Crystal structures (computed, ±0.03 eV per atom)

Te3SeO8
Space group P-1 (No. 2), 24 atoms in the conventional cell
Cell: a = 4.829 Å, b = 6.890 Å, c = 11.453 Å, α = 78.30 °, β = 78.94 °, γ = 69.71 °
Te ×2 at 0.4931 0.7402 0.5746
Te ×2 at 0.1043 0.4630 0.8079
Te ×2 at 0.8546 0.1344 0.6959
Se ×2 at 0.3483 0.8279 0.9078
O ×2 at 0.5125 0.3073 0.8043
O ×2 at 0.1686 0.6473 0.9301
O ×2 at 0.5828 0.7756 0.7799
O ×2 at 0.6473 0.3113 0.5570
O ×2 at 0.7449 0.9756 0.4327
O ×2 at 0.9775 0.6476 0.3282
O ×2 at 0.8421 0.3222 0.3203
O ×2 at 0.9216 0.9459 0.1399
Volume 173.5 Å³ per formula unit, formation energy -12.63 eV per formula unit

TeSeO4
Space group Ima2 (No. 46), 24 atoms in the conventional cell
Cell: a = 6.691 Å, b = 12.346 Å, c = 4.348 Å
Te ×4 at 0.2500 0.1377 0.4972
Se ×4 at 0.2500 0.8703 0.7620
O ×4 at 0.2500 0.2021 0.8931
O ×8 at 0.9363 0.1419 0.4932
O ×4 at 0.2500 0.0035 0.8378
Volume 89.8 Å³ per formula unit, formation energy -5.82 eV per formula unit


## Crystal structures (±0.9 kcal/mol per atom)

Th2Se2O
Space group P4/mmm (No. 123), 5 atoms in the conventional cell
Cell: a = 3.735 Å, c = 11.822 Å
Th ×2 at 0.5000 0.5000 0.1786
Se ×2 at 0.5000 0.5000 0.5956
O ×1 at 0.5000 0.5000 0.0000
Volume 164.9 Å³ per formula unit, formation energy -86 kcal/mol
Same arrangement of atoms: Zr2S2O

---

ThSeO
Space group P4/nmm (No. 129), 6 atoms in the conventional cell, origin choice 2
Cell: a = 4.006 Å, c = 7.008 Å
Th ×2 at 0.7500 0.7500 0.1895
Se ×2 at 0.7500 0.7500 0.6360
O ×2 at 0.2500 0.7500 0.0000
Volume 56.2 Å³ per formula unit, formation energy -226 kcal/mol
Same arrangement of atoms: ErClO, AcBrO, SrHCl, ZrSeO

---

ThSe4O10
Space group Pbca (No. 61), 120 atoms in the conventional cell
Cell: a = 11.828 Å, b = 12.862 Å, c = 12.277 Å
Th ×8 at 0.7447 0.2275 0.7869
Se ×8 at 0.7598 0.4223 0.0034
Se ×8 at 0.5105 0.5292 0.7583
Se ×8 at 0.8840 0.6311 0.0442
Se ×8 at 0.4574 0.3443 0.9087
O ×8 at 0.7708 0.6473 0.9661
O ×8 at 0.8240 0.3544 0.9059
O ×8 at 0.5959 0.3212 0.8983
O ×8 at 0.4519 0.4832 0.8865
O ×8 at 0.8887 0.4924 0.0427
O ×8 at 0.9096 0.3048 0.7109
O ×8 at 0.8353 0.6475 0.1704
O ×8 at 0.8844 0.0979 0.8115
O ×8 at 0.5874 0.1169 0.7718
O ×8 at 0.7592 0.3424 0.1088
Volume 233.5 Å³ per formula unit, formation energy -540 kcal/mol

---

ThV2SeO9
Space group Pbcm (No. 57), 52 atoms in the conventional cell
Cell: a = 6.816 Å, b = 14.489 Å, c = 7.137 Å
Th ×4 at 0.8562 0.5449 0.2500
V ×4 at 0.4354 0.2500 0.0000
V ×4 at 0.8004 0.2711 0.2500
Se ×4 at 0.3085 0.4572 0.2500
O ×8 at 0.1742 0.5107 0.0755
O ×4 at 0.5209 0.5143 0.2500
O ×8 at 0.2965 0.3405 0.9522
O ×4 at 0.5100 0.2203 0.7500
O ×4 at 0.7197 0.2500 0.0000
O ×4 at 0.9719 0.1907 0.2500
O ×4 at 0.9003 0.3755 0.2500
Volume 176.2 Å³ per formula unit, formation energy -743 kcal/mol

---

TiSe2O6
Space group P2_1/c (No. 14), 18 atoms in the conventional cell
Cell: a = 4.705 Å, b = 8.248 Å, c = 6.703 Å, β = 110.00 °
Ti ×2 at 0.0000 0.5000 0.0000
Se ×4 at 0.6298 0.3593 0.3264
O ×4 at 0.6656 0.8449 0.4052
O ×4 at 0.1019 0.9518 0.2463
O ×4 at 0.7406 0.3373 0.8312
Volume 122.2 Å³ per formula unit, formation energy -348 kcal/mol

---

Ti12Se16O3
Space group Cm (No. 8), 62 atoms in the conventional cell
Cell: a = 19.653 Å, b = 7.519 Å, c = 9.525 Å, β = 116.43 °
Ti ×2 at 0.8128 0.5000 0.5138
Ti ×2 at 0.8464 0.0000 0.7667
Ti ×2 at 0.6375 0.5000 0.3547
Ti ×2 at 0.9689 0.5000 0.1990
Ti ×2 at 0.7247 0.5000 0.1054
Ti ×2 at 0.7042 0.0000 0.1399
Ti ×4 at 0.9470 0.7740 0.4836
Ti ×4 at 0.6302 0.2559 0.6381
Ti ×4 at 0.5576 0.2380 0.8672
Se ×2 at 0.5438 0.5000 0.6704
Se ×2 at 0.5406 0.0000 0.6526
Se ×4 at 0.7227 0.2644 0.3301
Se ×2 at 0.7247 0.5000 0.6513
Se ×2 at 0.7062 0.0000 0.5993
Se ×2 at 0.5699 0.5000 0.0485
Se ×2 at 0.5654 0.0000 0.0686
Se ×2 at 0.8732 0.5000 0.3251
Se ×2 at 0.8575 0.0000 0.3085
Se ×4 at 0.5361 0.2771 0.3483
Se ×4 at 0.6957 0.2086 0.9331
Se ×4 at 0.9077 0.7296 0.7109
O ×2 at 0.9072 0.5000 0.0165
O ×2 at 0.7758 0.5000 0.0061
O ×2 at 0.8670 0.0000 0.9509
Volume 630.2 Å³ per formula unit, formation energy -952 kcal/mol